# Crystal structures (computed, machine-learned potential, ±0.07 eV/atom)

### CoH9C4N3O6
Space group Pnna (No. 52), 92 atoms in the conventional cell
Cell: a = 8.208 Å, b = 11.604 Å, c = 8.928 Å
Co ×4 at 0.2617 0.2500 0.7500; neighbours 6 O at 2.09–2.11 Å
H ×4 at 0.2500 0.5000 0.6817; neighbours 1 C at 1.09 Å
H ×8 at 0.3326 0.4198 0.0708; neighbours 1 N at 1.02 Å
H ×8 at 0.4268 0.3790 0.2419; neighbours 1 N at 1.01 Å
H ×8 at 0.6052 0.2867 0.9298; neighbours 1 C at 1.10 Å
H ×8 at 0.3151 0.4397 0.4631; neighbours 1 N at 1.02 Å
C ×4 at 0.2500 0.5000 0.8038; neighbours 1 H at 1.09 Å, 2 O at 1.26 Å
C ×8 at 0.5313 0.2199 0.9843; neighbours 1 H at 1.10 Å, 2 O at 1.26 Å
C ×4 at 0.2500 0.5000 0.2578; neighbours 3 N at 1.32 Å
N ×8 at 0.3462 0.4277 0.1833; neighbours 2 H at 1.01 Å, 1 C at 1.33 Å
N ×4 at 0.2500 0.5000 0.4062; neighbours 2 H at 1.02 Å, 1 C at 1.32 Å
O ×8 at 0.2626 0.4047 0.8698; neighbours 1 C at 1.26 Å, 1 Co at 2.09 Å
O ×8 at 0.4128 0.1784 0.9134; neighbours 1 C at 1.26 Å, 1 Co at 2.09 Å
O ×8 at 0.5695 0.1895 0.1147; neighbours 1 C at 1.26 Å, 1 Co at 2.11 Å
Volume 212.6 Å³ per formula unit, formation energy -0.750 eV/atom

### CoH8C3PN3O7
Space group P2_1/c (No. 14), 92 atoms in the conventional cell
Cell: a = 8.706 Å, b = 7.374 Å, c = 15.930 Å, β = 109.85 °
Co ×4 at 0.1845 0.9710 0.8921; neighbours 6 O at 2.04–2.12 Å
P ×4 at 0.1386 0.6154 0.7659; neighbours 1 H at 1.39 Å, 3 O at 1.50–1.57 Å
H ×4 at 0.2214 0.5410 0.7130; neighbours 1 P at 1.39 Å
H ×4 at 0.1088 0.3542 0.8232; neighbours 1 O at 0.99 Å
H ×4 at 0.7401 0.6266 0.9751; neighbours 1 N at 1.01 Å
H ×4 at 0.6466 0.4176 0.9758; neighbours 1 N at 1.01 Å
H ×4 at 0.8284 0.6814 0.8558; neighbours 1 N at 1.02 Å
H ×4 at 0.7378 0.5668 0.7575; neighbours 1 N at 1.01 Å
H ×4 at 0.5803 0.3238 0.7524; neighbours 1 N at 1.01 Å
H ×4 at 0.5031 0.2785 0.8385; neighbours 1 N at 1.01 Å
C ×4 at 0.0452 0.0881 0.0205; neighbours 2 O at 1.25 Å, 1 C at 1.54 Å
C ×4 at 0.5134 0.0774 0.9705; neighbours 2 O at 1.25 Å, 1 C at 1.55 Å
C ×4 at 0.6584 0.4940 0.8573; neighbours 3 N at 1.33 Å
N ×4 at 0.6677 0.5241 0.9411; neighbours 2 H at 1.01 Å, 1 C at 1.33 Å
N ×4 at 0.7333 0.6047 0.8174; neighbours 2 H at 1.01 Å, 1 C at 1.33 Å
N ×4 at 0.5668 0.3594 0.8106; neighbours 2 H at 1.01 Å, 1 C at 1.33 Å
O ×4 at 0.1586 0.4744 0.8425; neighbours 1 H at 0.99 Å, 1 P at 1.57 Å
O ×4 at 0.9608 0.6388 0.7085; neighbours 1 P at 1.52 Å, 1 Co at 2.08 Å
O ×4 at 0.2253 0.7867 0.8064; neighbours 1 P at 1.50 Å, 1 Co at 2.04 Å
O ×4 at 0.1468 0.1481 0.9878; neighbours 1 C at 1.25 Å, 1 Co at 2.12 Å
O ×4 at 0.0105 0.1570 0.0838; neighbours 1 C at 1.25 Å, 1 Co at 2.09 Å
O ×4 at 0.3985 0.1123 0.8995; neighbours 1 C at 1.26 Å, 1 Co at 2.10 Å
O ×4 at 0.6481 0.1567 0.9978; neighbours 1 C at 1.25 Å, 1 Co at 2.09 Å
Volume 240.5 Å³ per formula unit, formation energy -0.961 eV/atom

### CoPtH20C4N4O12
Space group I222 (No. 23), 84 atoms in the conventional cell
Cell: a = 7.118 Å, b = 7.148 Å, c = 15.070 Å
Co ×2 at 0.0000 0.0000 0.5000; neighbours 6 O at 2.02–2.09 Å
H ×8 at 0.8864 0.2945 0.9112; neighbours 1 N at 1.02 Å
H ×8 at 0.1159 0.2878 0.9062; neighbours 1 N at 1.02 Å
H ×8 at 0.9890 0.1487 0.8434; neighbours 1 N at 1.02 Å
H ×8 at 0.4989 0.1411 0.9463; neighbours 1 O at 0.98 Å
H ×8 at 0.8907 0.5033 0.6866; neighbours 1 O at 0.98 Å
Pt ×2 at 0.5000 0.5000 0.5000; neighbours 4 N at 2.05 Å
C ×8 at 0.6094 0.5036 0.8185; neighbours 2 O at 1.24–1.27 Å, 1 C at 1.56 Å
N ×8 at 0.9983 0.2058 0.9053; neighbours 3 H at 1.02 Å, 1 Pt at 2.05 Å
O ×8 at 0.6889 0.5024 0.8938; neighbours 1 C at 1.27 Å, 1 Co at 2.09 Å
O ×8 at 0.6870 0.5102 0.7451; neighbours 1 C at 1.24 Å
O ×4 at 0.5000 0.2175 0.0000; neighbours 2 H at 0.98 Å, 1 Co at 2.02 Å
O ×4 at 0.0000 0.5000 0.6472; neighbours 2 H at 0.98 Å
Volume 383.4 Å³ per formula unit, formation energy -0.886 eV/atom

### CoPuH24C4N6O13
Space group P-1 (No. 2), 98 atoms in the conventional cell
Cell: a = 8.143 Å, b = 8.400 Å, c = 14.335 Å, α = 102.27 °, β = 100.73 °, γ = 106.98 °
Pu ×2 at 0.6405 0.4908 0.6375; neighbours 7 O at 1.82–2.50 Å
Co ×1 at 0.0000 0.0000 0.5000; neighbours 6 N at 1.95 Å
Co ×1 at 0.5000 0.5000 0.0000; neighbours 6 N at 1.95 Å
H ×2 at 0.3055 0.9248 0.8664; neighbours 1 O at 0.98 Å
H ×2 at 0.2687 0.9500 0.9719; neighbours 1 O at 0.98 Å
H ×2 at 0.1464 0.7503 0.0292; neighbours 1 O at 0.97 Å
H ×2 at 0.1849 0.9154 0.1148; neighbours 1 O at 0.98 Å
H ×2 at 0.8823 0.8763 0.7655; neighbours 1 O at 0.97 Å
H ×2 at 0.0524 0.9820 0.8493; neighbours 1 O at 0.97 Å
H ×2 at 0.9188 0.7102 0.5327; neighbours 1 N at 1.02 Å
H ×2 at 0.7983 0.6909 0.4238; neighbours 1 N at 1.02 Å
H ×2 at 0.0057 0.6989 0.4363; neighbours 1 N at 1.02 Å
H ×2 at 0.6755 0.9366 0.4923; neighbours 1 N at 1.02 Å
H ×2 at 0.7768 0.9081 0.5939; neighbours 1 N at 1.02 Å
H ×2 at 0.7932 0.1072 0.5869; neighbours 1 N at 1.02 Å
H ×2 at 0.7477 0.8706 0.3470; neighbours 1 N at 1.02 Å
H ×2 at 0.8277 0.0776 0.3611; neighbours 1 N at 1.02 Å
H ×2 at 0.9280 0.9477 0.3123; neighbours 1 N at 1.02 Å
H ×2 at 0.2243 0.3714 0.0539; neighbours 1 N at 1.02 Å
H ×2 at 0.1653 0.4013 0.9448; neighbours 1 N at 1.02 Å
H ×2 at 0.2315 0.2358 0.9544; neighbours 1 N at 1.02 Å
H ×2 at 0.4868 0.7867 0.9827; neighbours 1 N at 1.02 Å
H ×2 at 0.4695 0.6643 0.8727; neighbours 1 N at 1.03 Å
H ×2 at 0.2960 0.6326 0.9179; neighbours 1 N at 1.02 Å
H ×2 at 0.5769 0.3999 0.8395; neighbours 1 N at 1.02 Å
H ×2 at 0.4650 0.2295 0.8680; neighbours 1 N at 1.02 Å
H ×2 at 0.3599 0.3476 0.8213; neighbours 1 N at 1.02 Å
C ×2 at 0.9875 0.4075 0.7450; neighbours 2 O at 1.23–1.28 Å, 1 C at 1.55 Å
C ×2 at 0.9403 0.5142 0.8317; neighbours 2 O at 1.24–1.27 Å, 1 C at 1.55 Å
C ×2 at 0.3968 0.7221 0.7064; neighbours 2 O at 1.23–1.27 Å, 1 C at 1.55 Å
C ×2 at 0.3596 0.6964 0.5931; neighbours 2 O at 1.22–1.29 Å, 1 C at 1.55 Å
N ×2 at 0.9235 0.7476 0.4699; neighbours 3 H at 1.02 Å, 1 Co at 1.95 Å
N ×2 at 0.7885 0.9878 0.5491; neighbours 3 H at 1.02 Å, 1 Co at 1.96 Å
N ×2 at 0.8642 0.9724 0.3655; neighbours 3 H at 1.02 Å, 1 Co at 1.96 Å
N ×2 at 0.2532 0.3627 0.9870; neighbours 3 H at 1.02 Å, 1 Co at 1.95 Å
N ×2 at 0.4310 0.6633 0.9368; neighbours 3 H at 1.02 Å, 1 Co at 1.95 Å
N ×2 at 0.4736 0.3529 0.8682; neighbours 3 H at 1.02 Å, 1 Co at 1.96 Å
O ×2 at 0.4731 0.2876 0.6309; neighbours 1 Pu at 1.82 Å
O ×2 at 0.8062 0.6972 0.6452; neighbours 1 Pu at 1.83 Å
O ×2 at 0.8752 0.3660 0.6611; neighbours 1 C at 1.28 Å, 1 Pu at 2.44 Å
O ×2 at 0.7927 0.5384 0.8107; neighbours 1 C at 1.27 Å, 1 Pu at 2.45 Å
O ×2 at 0.1232 0.3698 0.7619; neighbours 1 C at 1.23 Å
O ×2 at 0.0463 0.5670 0.9150; neighbours 1 C at 1.24 Å
O ×2 at 0.5018 0.6500 0.7412; neighbours 1 C at 1.27 Å, 1 Pu at 2.44 Å
O ×2 at 0.4139 0.5818 0.5461; neighbours 1 C at 1.29 Å, 2 Pu at 2.46–2.50 Å
O ×2 at 0.3227 0.8082 0.7524; neighbours 1 C at 1.23 Å
O ×2 at 0.2839 0.7810 0.5542; neighbours 1 C at 1.22 Å
O ×2 at 0.2810 0.0041 0.9181; neighbours 2 H at 0.98 Å
O ×2 at 0.2403 0.8567 0.0706; neighbours 2 H at 0.97 Å
O ×2 at 0.9442 0.9906 0.8120; neighbours 2 H at 0.97 Å
Volume 441.7 Å³ per formula unit, formation energy -0.957 eV/atom

### CoH32C8N2S4O10
Space group P2_1 (No. 4), 114 atoms in the conventional cell
Cell: a = 9.979 Å, b = 11.010 Å, c = 11.625 Å, β = 106.81 °
Co ×2 at 0.1980 0.5245 0.2607; neighbours 2 O at 1.78–1.84 Å, 2 S at 2.07–2.20 Å
H ×2 at 0.2957 0.9237 0.1181; neighbours 1 C at 1.09 Å
H ×2 at 0.6482 0.6472 0.0923; neighbours 1 C at 1.09 Å
H ×2 at 0.7071 0.2945 0.1629; neighbours 1 O at 0.98 Å
H ×2 at 0.4271 0.0654 0.2720; neighbours 1 C at 1.09 Å
H ×2 at 0.2593 0.9644 0.9647; neighbours 1 C at 1.09 Å
H ×2 at 0.6581 0.8770 0.5046; neighbours 1 S at 1.35 Å
H ×2 at 0.1537 0.4869 0.5944; neighbours 1 C at 1.09 Å
H ×2 at 0.1773 0.0462 0.0602; neighbours 1 C at 1.09 Å
H ×2 at 0.6064 0.0872 0.1008; neighbours 1 C at 1.09 Å
H ×2 at 0.4930 0.2033 0.2259; neighbours 1 C at 1.09 Å
H ×2 at 0.0105 0.0574 0.4731; neighbours 1 C at 1.09 Å
H ×2 at 0.6728 0.3991 0.2394; neighbours 1 O at 0.97 Å
H ×2 at 0.4575 0.4539 0.8444; neighbours 1 C at 1.09 Å
H ×2 at 0.0246 0.3085 0.8052; neighbours 1 C at 1.09 Å
H ×2 at 0.2808 0.0811 0.6337; neighbours 1 O at 0.97 Å
H ×2 at 0.5859 0.3015 0.7024; neighbours 1 O at 0.99 Å
H ×2 at 0.1927 0.8941 0.2932; neighbours 1 C at 1.09 Å
H ×2 at 0.0508 0.2930 0.5492; neighbours 1 C at 1.09 Å
H ×2 at 0.7896 0.5037 0.5904; neighbours 1 C at 1.09 Å
H ×2 at 0.3099 0.1861 0.2054; neighbours 1 C at 1.09 Å
H ×2 at 0.8839 0.5416 0.7427; neighbours 1 C at 1.09 Å
H ×2 at 0.8901 0.9538 0.1671; neighbours 1 C at 1.09 Å
H ×2 at 0.1168 0.8612 0.5179; neighbours 1 C at 1.09 Å
H ×2 at 0.5031 0.9789 0.9974; neighbours 1 C at 1.09 Å
H ×2 at 0.7378 0.7284 0.0030; neighbours 1 C at 1.09 Å
H ×2 at 0.9133 0.0946 0.3207; neighbours 1 C at 1.09 Å
H ×2 at 0.1741 0.3385 0.7537; neighbours 1 C at 1.09 Å
H ×2 at 0.5541 0.7511 0.9784; neighbours 1 C at 1.09 Å
H ×2 at 0.4034 0.0015 0.6324; neighbours 1 O at 0.97 Å
H ×2 at 0.8860 0.1210 0.9835; neighbours 1 S at 1.37 Å
H ×2 at 0.1196 0.2525 0.2608; neighbours 1 O at 1.00 Å
H ×2 at 0.9037 0.2515 0.5997; neighbours 1 C at 1.09 Å
C ×2 at 0.4062 0.1393 0.2072; neighbours 3 H at 1.09 Å, 1 N at 1.49 Å
C ×2 at 0.1434 0.9701 0.3246; neighbours 3 H at 1.09 Å, 1 N at 1.49 Å
C ×2 at 0.6397 0.6862 0.0044; neighbours 3 H at 1.09 Å, 1 N at 1.49 Å
C ×2 at 0.2707 0.9986 0.0547; neighbours 3 H at 1.09 Å, 1 N at 1.49 Å
C ×2 at 0.0818 0.3772 0.7714; neighbours 3 H at 1.09 Å, 1 N at 1.49 Å
C ×2 at 0.9539 0.3242 0.5642; neighbours 3 H at 1.09 Å, 1 N at 1.49 Å
C ×2 at 0.5209 0.0220 0.0846; neighbours 3 H at 1.09 Å, 1 N at 1.49 Å
C ×2 at 0.9401 0.0241 0.3893; neighbours 3 H at 1.09 Å, 1 N at 1.49 Å
S ×2 at 0.6084 0.7787 0.4357; neighbours 1 H at 1.35 Å, 2 O at 1.48–1.62 Å
S ×2 at 0.6193 0.0717 0.8003; neighbours 1 O at 1.72 Å, 1 Co at 2.20 Å
S ×2 at 0.9974 0.5101 0.2779; neighbours 1 Co at 2.07 Å
S ×2 at 0.9099 0.2161 0.0632; neighbours 1 H at 1.37 Å, 2 O at 1.51 Å
N ×2 at 0.6102 0.5862 0.9142; neighbours 4 C at 1.49 Å
N ×2 at 0.0118 0.9236 0.3448; neighbours 4 C at 1.49 Å
O ×2 at 0.3037 0.9973 0.6207; neighbours 2 H at 0.97 Å
O ×2 at 0.3076 0.7137 0.1929; neighbours 1 O at 1.47 Å, 1 S at 1.72 Å
O ×2 at 0.5178 0.3582 0.6502; neighbours 1 H at 0.99 Å, 1 S at 1.62 Å
O ×2 at 0.2887 0.2530 0.6310; neighbours 1 S at 1.48 Å
O ×2 at 0.3664 0.8516 0.8327; neighbours 2 H at 0.97 Å
O ×2 at 0.8164 0.1892 0.7668; neighbours 1 O at 1.47 Å, 1 Co at 1.84 Å
O ×2 at 0.2580 0.3746 0.3027; neighbours 1 O at 1.45 Å, 1 Co at 1.78 Å
O ×2 at 0.9372 0.6914 0.8710; neighbours 1 S at 1.52 Å
O ×2 at 0.1807 0.6797 0.8585; neighbours 1 S at 1.51 Å
O ×2 at 0.8319 0.7895 0.6596; neighbours 1 H at 1.00 Å, 1 O at 1.45 Å
Volume 611.4 Å³ per formula unit, formation energy -0.357 eV/atom

### CoH12C8N6S2O2
Space group P2_1/c (No. 14), 62 atoms in the conventional cell
Cell: a = 7.884 Å, b = 10.025 Å, c = 11.499 Å, β = 127.65 °
Co ×2 at 0.5000 0.0000 0.0000; neighbours 2 O at 2.09 Å, 4 N at 2.11 Å
H ×4 at 0.7043 0.7089 0.9412; neighbours 1 C at 1.09 Å
H ×4 at 0.9677 0.6413 0.0579; neighbours 1 C at 1.09 Å
H ×4 at 0.9104 0.7766 0.9356; neighbours 1 C at 1.09 Å
H ×4 at 0.2590 0.9636 0.2947; neighbours 1 C at 1.09 Å
H ×4 at 0.1943 0.9282 0.1181; neighbours 1 C at 1.09 Å
H ×4 at 0.2972 0.7993 0.2559; neighbours 1 C at 1.09 Å
C ×4 at 0.5897 0.3027 0.9540; neighbours 2 N at 1.17–1.31 Å
C ×4 at 0.6360 0.4412 0.8237; neighbours 2 N at 1.17–1.30 Å
C ×4 at 0.8741 0.7315 0.0043; neighbours 3 H at 1.09 Å, 1 S at 1.79 Å
C ×4 at 0.1996 0.8892 0.2089; neighbours 3 H at 1.09 Å, 1 S at 1.78 Å
S ×4 at 0.9356 0.8472 0.1435; neighbours 1 O at 1.52 Å, 2 C at 1.78 Å
N ×4 at 0.5318 0.2041 0.9735; neighbours 1 C at 1.17 Å, 1 Co at 2.11 Å
N ×4 at 0.6243 0.4705 0.7208; neighbours 1 C at 1.17 Å, 1 Co at 2.11 Å
N ×4 at 0.6592 0.4170 0.9441; neighbours 2 C at 1.30 Å
O ×4 at 0.8067 0.9719 0.0606; neighbours 1 S at 1.52 Å, 1 Co at 2.09 Å
Volume 359.8 Å³ per formula unit, formation energy -0.065 eV/atom

### CoH6C2N2S2O3
Space group C2/c (No. 15), 64 atoms in the conventional cell
Cell: a = 12.207 Å, b = 5.970 Å, c = 10.574 Å, β = 90.42 °
Co ×4 at 0.2500 0.7500 0.5000; neighbours 2 N at 2.05 Å, 2 O at 2.08 Å, 2 S at 2.56 Å
H ×8 at 0.3739 0.3718 0.5054; neighbours 1 O at 0.97 Å
H ×8 at 0.4158 0.5137 0.3914; neighbours 1 O at 0.97 Å
H ×8 at 0.4541 0.3281 0.2009; neighbours 1 O at 0.97 Å
C ×8 at 0.3303 0.9227 0.2313; neighbours 1 N at 1.17 Å, 1 S at 1.65 Å
S ×8 at 0.3915 0.9824 0.0967; neighbours 1 C at 1.65 Å, 1 Co at 2.56 Å
N ×8 at 0.2881 0.8818 0.3272; neighbours 1 C at 1.17 Å, 1 Co at 2.05 Å
O ×8 at 0.3762 0.5225 0.4710; neighbours 2 H at 0.97 Å, 1 Co at 2.08 Å
O ×4 at 0.0000 0.9291 0.2500; neighbours 2 H at 0.97 Å
Volume 192.6 Å³ per formula unit, formation energy -0.561 eV/atom

### CoH32C8N2S4O10
Space group P2_1/c (No. 14), 114 atoms in the conventional cell
Cell: a = 9.412 Å, b = 10.821 Å, c = 14.369 Å, β = 128.95 °
Co ×2 at 0.5000 0.5000 0.0000; neighbours 2 S at 2.23 Å, 2 O at 2.23 Å
H ×4 at 0.4711 0.9325 0.9049; neighbours 1 C at 1.09 Å
H ×4 at 0.9375 0.5337 0.8821; neighbours 1 C at 1.09 Å
H ×4 at 0.2978 0.1982 0.0215; neighbours 1 O at 1.02 Å
H ×4 at 0.6314 0.0636 0.8627; neighbours 1 C at 1.09 Å
H ×4 at 0.2285 0.9225 0.8003; neighbours 1 C at 1.09 Å
H ×4 at 0.1444 0.9360 0.3226; neighbours 1 O at 0.98 Å
H ×4 at 0.3588 0.5400 0.1123; neighbours 1 C at 1.08 Å
H ×4 at 0.3338 0.0626 0.8814; neighbours 1 C at 1.09 Å
H ×4 at 0.5061 0.1458 0.7239; neighbours 1 C at 1.09 Å
H ×4 at 0.7454 0.1395 0.3477; neighbours 1 C at 1.09 Å
H ×4 at 0.1148 0.3044 0.8796; neighbours 1 O at 1.02 Å
H ×4 at 0.5010 0.3805 0.7477; neighbours 1 C at 1.09 Å
H ×4 at 0.4900 0.3084 0.3375; neighbours 1 C at 1.09 Å
H ×4 at 0.6679 0.2258 0.5408; neighbours 1 O at 0.99 Å
H ×4 at 0.1795 0.3712 0.0837; neighbours 1 C at 1.08 Å
H ×4 at 0.8341 0.6745 0.8025; neighbours 1 C at 1.09 Å
C ×4 at 0.5068 0.1146 0.7963; neighbours 3 H at 1.09 Å, 1 N at 1.49 Å
C ×4 at 0.6544 0.0169 0.1596; neighbours 3 H at 1.09 Å, 1 N at 1.49 Å
C ×4 at 0.8242 0.5968 0.8463; neighbours 3 H at 1.08 Å, 1 N at 1.49 Å
C ×4 at 0.3664 0.9244 0.6857; neighbours 3 H at 1.08 Å, 1 N at 1.48 Å
S ×4 at 0.9859 0.8541 0.0859; neighbours 3 O at 1.47–1.60 Å
S ×4 at 0.3892 0.1916 0.4573; neighbours 1 Co at 2.23 Å
N ×4 at 0.6510 0.5294 0.7556; neighbours 4 C at 1.48 Å
O ×4 at 0.0008 0.2165 0.3697; neighbours 1 H at 1.02 Å, 1 S at 1.59 Å
O ×4 at 0.2056 0.7021 0.9246; neighbours 1 H at 0.99 Å, 1 O at 1.45 Å
O ×4 at 0.0056 0.4377 0.3304; neighbours 1 S at 1.47 Å
O ×4 at 0.2213 0.3547 0.5339; neighbours 1 H at 1.02 Å, 1 S at 1.60 Å
O ×4 at 0.7812 0.0706 0.5900; neighbours 1 H at 0.98 Å, 1 O at 1.45 Å, 1 Co at 2.23 Å
Volume 569.1 Å³ per formula unit, formation energy -0.394 eV/atom